## Relaxed crystal structures (calculated, machine-learned potential, ±5 kJ/mol per atom)

### LaIr5
Space group P6/mmm (No. 191), 6 atoms in the conventional cell
Cell: a = 5.326 Å, c = 4.294 Å
La ×1 at 0.0000 0.0000 0.0000; neighbours 18 Ir at 3.08–3.42 Å, 2 La at 4.29 Å
Ir ×2 at 0.6667 0.3333 0.0000; neighbours 9 Ir at 2.64–3.08 Å, 3 La at 3.08 Å
Ir ×3 at 0.0000 0.5000 0.5000; neighbours 8 Ir at 2.64–2.66 Å, 4 La at 3.42 Å
Volume 105.5 Å³ per formula unit, formation energy -121 kJ/mol

---

### La5Ir3
Space group P4/ncc (No. 130), 32 atoms in the conventional cell, origin choice 2
Cell: a = 11.365 Å, c = 6.624 Å
La ×16 at 0.3409 0.0423 0.8884; neighbours 5 Ir at 2.96–3.32 Å, 13 La at 3.56–5.15 Å
La ×4 at 0.2500 0.7500 0.0000; neighbours 4 Ir at 2.97 Å, 10 La at 3.31–4.33 Å
Ir ×8 at 0.4030 0.5970 0.7500; neighbours 8 La at 2.96–3.32 Å
Ir ×4 at 0.2500 0.2500 0.6227; neighbours 8 La at 3.01–3.12 Å, 2 Ir at 3.31 Å
Volume 213.9 Å³ per formula unit, formation energy -409 kJ/mol

---

### La3Ir
Space group Pnma (No. 62), 16 atoms in the conventional cell
Cell: a = 7.416 Å, b = 10.081 Å, c = 6.617 Å
La ×8 at 0.6706 0.5658 0.8284; neighbours 3 Ir at 2.94–3.57 Å, 11 La at 3.65–4.07 Å
La ×4 at 0.5381 0.7500 0.3559; neighbours 3 Ir at 2.88–4.01 Å, 12 La at 3.74–4.07 Å
Ir ×4 at 0.8786 0.7500 0.5657; neighbours 9 La at 2.88–4.01 Å
Volume 123.7 Å³ per formula unit, formation energy -145 kJ/mol

---

### LaIr2
Space group Fd-3m (No. 227), 24 atoms in the conventional cell, origin choice 2
Cell: a = 7.668 Å
La ×8 at 0.1250 0.6250 0.1250; neighbours 12 Ir at 3.18 Å, 4 La at 3.32 Å
Ir ×16 at 0.2500 0.0000 0.2500; neighbours 6 Ir at 2.71 Å, 6 La at 3.18 Å
Volume 56.4 Å³ per formula unit, formation energy -187 kJ/mol

---

### La3Ir2
Space group R-3 (No. 148), 45 atoms in the conventional cell
Cell: a = 8.916 Å, c = 17.255 Å
La ×3 at 0.0000 0.0000 0.0000; neighbours 6 Ir at 3.10 Å, 8 La at 3.44–3.53 Å
La ×6 at 0.3333 0.6667 0.4673; neighbours 6 Ir at 2.95–3.15 Å, 10 La at 3.44–4.25 Å
La ×18 at 0.3214 0.4037 0.0735; neighbours 5 Ir at 2.93–3.29 Å, 11 La at 3.53–4.25 Å
Ir ×18 at 0.9308 0.6484 0.2363; neighbours 8 La at 2.93–3.29 Å, 1 Ir at 3.08 Å
Volume 132.0 Å³ per formula unit, formation energy -258 kJ/mol

---

### Sr4La2Mn3Ir3O18
Space group P-1 (No. 2), 30 atoms in the conventional cell
Cell: a = 5.384 Å, b = 5.623 Å, c = 13.564 Å, α = 93.87 °, β = 90.03 °, γ = 118.56 °
Sr ×2 at 0.3306 0.6635 0.0821; neighbours 12 O at 2.55–3.14 Å
Sr ×2 at 0.3321 0.6641 0.5825; neighbours 12 O at 2.56–3.14 Å
La ×2 at 0.0013 0.0002 0.7503; neighbours 12 O at 2.49–3.16 Å
Mn ×1 at 0.0000 0.0000 0.0000; neighbours 6 O at 1.91–2.15 Å
Mn ×2 at 0.6662 0.3347 0.6654; neighbours 6 O at 1.91–2.16 Å
Ir ×2 at 0.3323 0.6671 0.8336; neighbours 6 O at 1.97–1.99 Å
Ir ×1 at 0.0000 0.0000 0.5000; neighbours 6 O at 1.97–2.00 Å
O ×2 at 0.8332 0.6607 0.0907; neighbours 1 Ir at 1.98 Å, 1 Mn at 2.15 Å, 1 La at 2.63 Å, 3 Sr at 2.67–2.73 Å
O ×2 at 0.1573 0.3106 0.4149; neighbours 1 Ir at 1.99 Å, 1 Mn at 2.13 Å, 1 La at 2.62 Å, 3 Sr at 2.68–2.76 Å
O ×2 at 0.5024 0.0138 0.2474; neighbours 1 Ir at 1.99 Å, 1 Mn at 2.16 Å, 2 La at 2.67–2.71 Å, 2 Sr at 2.70–2.72 Å
O ×2 at 0.0423 0.4575 0.2349; neighbours 1 Mn at 1.92 Å, 1 Ir at 1.99 Å, 2 La at 2.49–3.16 Å, 2 Sr at 2.58–3.10 Å
O ×2 at 0.3719 0.1333 0.5673; neighbours 1 Mn at 1.91 Å, 1 Ir at 1.97 Å, 3 Sr at 2.56–3.09 Å, 1 La at 3.09 Å
O ×2 at 0.2857 0.1951 0.1026; neighbours 1 Mn at 1.92 Å, 1 Ir at 1.99 Å, 1 La at 2.50 Å, 3 Sr at 2.56–3.14 Å
O ×2 at 0.5772 0.5488 0.2680; neighbours 1 Mn at 1.92 Å, 1 Ir at 1.99 Å, 2 La at 2.50–3.16 Å, 2 Sr at 2.58–3.09 Å
O ×2 at 0.9028 0.2021 0.6063; neighbours 1 Mn at 1.91 Å, 1 Ir at 2.00 Å, 1 La at 2.50 Å, 3 Sr at 2.56–3.14 Å
O ×2 at 0.7638 0.1236 0.0658; neighbours 1 Mn at 1.91 Å, 1 Ir at 1.97 Å, 3 Sr at 2.55–3.10 Å, 1 La at 3.06 Å
Volume 359.5 Å³ per formula unit, formation energy -6737 kJ/mol

---

### NaLa2IrO6
Space group P2_1/c (No. 14), 20 atoms in the conventional cell
Cell: a = 5.577 Å, b = 5.922 Å, c = 9.681 Å, β = 124.21 °
Na ×2 at 0.0000 0.5000 0.0000; neighbours 6 O at 2.22–2.31 Å
La ×4 at 0.7695 0.0681 0.7530; neighbours 9 O at 2.38–3.34 Å
Ir ×2 at 0.5000 0.5000 0.5000; neighbours 6 O at 1.95–1.98 Å
O ×4 at 0.7249 0.7222 0.0576; neighbours 1 Ir at 1.95 Å, 1 Na at 2.31 Å, 3 La at 2.46–2.86 Å
O ×4 at 0.6306 0.0382 0.2347; neighbours 1 Ir at 1.97 Å, 1 Na at 2.22 Å, 3 La at 2.38–3.34 Å
O ×4 at 0.8406 0.3230 0.5492; neighbours 1 Ir at 1.98 Å, 1 Na at 2.27 Å, 3 La at 2.41–2.74 Å
Volume 132.2 Å³ per formula unit, formation energy -2413 kJ/mol

---

### La2IrNi
Space group Amm2 (No. 38), 8 atoms in the conventional cell
Cell: a = 4.236 Å, b = 4.059 Å, c = 10.922 Å
La ×2 at 0.0000 0.0000 0.1107; neighbours 4 Ir at 3.02 Å, 3 Ni at 3.09–3.13 Å, 10 La at 3.71–4.24 Å
La ×2 at 0.5000 0.0000 0.3900; neighbours 4 Ni at 3.02 Å, 3 Ir at 3.10 Å, 10 La at 3.71–4.24 Å
Ni ×2 at 0.0000 0.5000 0.3242; neighbours 2 Ir at 2.67 Å, 7 La at 3.02–3.13 Å
Ir ×2 at 0.5000 0.5000 0.1749; neighbours 2 Ni at 2.67 Å, 7 La at 3.02–3.11 Å
Volume 93.9 Å³ per formula unit, formation energy -172 kJ/mol